Relaxed crystal structures (calculated, machine-learned potential, ±5 kJ/mol per atom)

La2Rh3Si5
Space group Ibam (No. 72), 40 atoms in the conventional cell
Cell: a = 9.959 Å, b = 11.823 Å, c = 5.852 Å
La ×8 at 0.7668 0.3689 0.5000; neighbours 10 Si at 3.03–3.23 Å, 7 Rh at 3.15–3.42 Å, 4 La at 4.07–4.26 Å
Si ×4 at 0.5000 0.0000 0.2500; neighbours 4 Rh at 2.44 Å, 4 La at 3.15 Å
Si ×8 at 0.5000 0.2748 0.2500; neighbours 3 Rh at 2.43–2.66 Å, 2 Si at 2.53 Å, 4 La at 3.23 Å
Si ×8 at 0.3480 0.6059 0.0000; neighbours 3 Rh at 2.41–2.45 Å, 2 Si at 2.53 Å, 4 La at 3.03–3.21 Å
Rh ×8 at 0.3914 0.1381 0.0000; neighbours 5 Si at 2.41–2.44 Å, 5 La at 3.15–3.42 Å
Rh ×4 at 0.5000 0.5000 0.2500; neighbours 6 Si at 2.45–2.66 Å, 2 Rh at 2.93 Å, 4 La at 3.41 Å
Volume 172.3 Å³ per formula unit, formation energy -926 kJ/mol

---

LaRhSi
Space group P2_13 (No. 198), 12 atoms in the conventional cell
Cell: a = 6.351 Å
La ×4 at 0.8652 0.3652 0.1348; neighbours 7 Rh at 3.14–3.80 Å, 7 Si at 3.25–3.59 Å, 6 La at 3.89 Å
Si ×4 at 0.1608 0.6608 0.8392; neighbours 3 Rh at 2.31 Å, 7 La at 3.25–3.59 Å
Rh ×4 at 0.5781 0.0781 0.4219; neighbours 3 Si at 2.31 Å, 7 La at 3.14–3.80 Å
Volume 64.1 Å³ per formula unit, formation energy -270 kJ/mol